# Crystal structures (calculated, ±0.05 eV per atom)

SrPt2As2
Space group P2_1/c (No. 14), 20 atoms in the conventional cell
Cell: a = 9.842 Å, b = 4.470 Å, c = 8.825 Å, β = 90.87 °
Sr ×4 at 0.2460 0.2395 0.1276
As ×4 at 0.9986 0.7439 0.1247
As ×4 at 0.3723 0.8022 0.8884
Pt ×4 at 0.5006 0.3270 0.8582
Pt ×4 at 0.8804 0.2541 0.6237
Volume 97.0 Å³ per formula unit, formation energy -3.90 eV per formula unit

TmPtAs
Space group P6_3/mmc (No. 194), 12 atoms in the conventional cell
Cell: a = 4.226 Å, c = 14.848 Å
Tm ×2 at 0.0000 0.0000 0.0000
Tm ×2 at 0.0000 0.0000 0.7500
As ×4 at 0.6667 0.3333 0.3845
Pt ×4 at 0.6667 0.3333 0.8638
Volume 57.4 Å³ per formula unit, formation energy -3.87 eV per formula unit
Same arrangement of atoms: UAuGe

YPtAs
Space group P6_3/mmc (No. 194), 12 atoms in the conventional cell
Cell: a = 4.238 Å, c = 15.120 Å
Y ×2 at 0.0000 0.0000 0.0000
Y ×2 at 0.0000 0.0000 0.2500
As ×4 at 0.3333 0.6667 0.8832
Pt ×4 at 0.3333 0.6667 0.3653
Volume 58.8 Å³ per formula unit, formation energy -4.00 eV per formula unit
Same arrangement of atoms: YbPtAs, DyPtAs, HoNiAs, HoPtAs

YbPtAs
Space group P6_3/mmc (No. 194), 12 atoms in the conventional cell
Cell: a = 4.225 Å, c = 15.147 Å
Yb ×2 at 0.0000 0.0000 0.5000
Yb ×2 at 0.0000 0.0000 0.2500
As ×4 at 0.6667 0.3333 0.8818
Pt ×4 at 0.6667 0.3333 0.3645
Volume 58.6 Å³ per formula unit, formation energy -3.22 eV per formula unit
Same arrangement of atoms: ErPtAs, HoNiAs, YbNiAs, ErNiAs